## Crystal structures (computed, from a machine-learned potential, ±0.05 eV per atom)

TiO2
Space group Pnma (No. 62), 24 atoms in the conventional cell
Cell: a = 18.662 Å, b = 2.950 Å, c = 4.655 Å
Ti ×4 at 0.0694 0.2500 0.5477; neighbours 6 O at 1.91–2.02 Å
Ti ×4 at 0.1887 0.7500 0.0463; neighbours 6 O at 1.91–2.04 Å
O ×4 at 0.0175 0.7500 0.7102; neighbours 3 Ti at 1.92–2.02 Å
O ×4 at 0.1408 0.2500 0.8422; neighbours 3 Ti at 1.91–1.97 Å
O ×4 at 0.1154 0.7500 0.3336; neighbours 3 Ti at 1.91–1.98 Å
O ×4 at 0.2622 0.7500 0.7220; neighbours 3 Ti at 1.92–2.04 Å
Volume 32.0 Å³ per formula unit, formation energy -9.73 eV per formula unit

MnH9C4NO6
Space group Pnma (No. 62), 84 atoms in the conventional cell
Cell: a = 8.372 Å, b = 11.818 Å, c = 8.287 Å
Mn ×4 at 0.0000 0.0000 0.5000; neighbours 6 O at 2.17–2.19 Å
H ×8 at 0.2837 0.9696 0.7189; neighbours 1 C at 1.10 Å
H ×4 at 0.0122 0.7500 0.4364; neighbours 1 C at 1.10 Å
H ×4 at 0.0808 0.2500 0.1497; neighbours 1 N at 1.03 Å
H ×8 at 0.1390 0.1791 0.9849; neighbours 1 N at 1.04 Å
H ×4 at 0.9087 0.2500 0.8400; neighbours 1 C at 1.08 Å
H ×8 at 0.8515 0.1747 0.0166; neighbours 1 C at 1.09 Å
C ×8 at 0.2161 0.0349 0.7836; neighbours 1 H at 1.10 Å, 2 O at 1.25 Å
C ×4 at 0.9862 0.7500 0.5663; neighbours 1 H at 1.10 Å, 2 O at 1.26 Å
C ×4 at 0.9104 0.2500 0.9707; neighbours 3 H at 1.08 Å, 1 N at 1.48 Å
N ×4 at 0.0785 0.2500 0.0259; neighbours 3 H at 1.03 Å, 1 C at 1.48 Å
O ×8 at 0.0960 0.0771 0.7170; neighbours 1 C at 1.25 Å, 1 Mn at 2.17 Å
O ×8 at 0.2660 0.0627 0.9221; neighbours 1 C at 1.26 Å, 1 Mn at 2.19 Å
O ×8 at 0.9716 0.8438 0.6364; neighbours 1 C at 1.26 Å, 1 Mn at 2.18 Å
Volume 205.0 Å³ per formula unit, formation energy -18.50 eV per formula unit

LiVOF3
Space group P1 (No. 1), 12 atoms in the conventional cell
Cell: a = 5.088 Å, b = 5.563 Å, c = 5.613 Å, α = 117.53 °, β = 91.62 °, γ = 94.84 °
Li ×1 at 0.1580 0.5942 0.9278; neighbours 3 F at 1.80–2.02 Å, 2 O at 2.15–2.35 Å
Li ×1 at 0.3417 0.4236 0.3493; neighbours 3 F at 1.84–2.00 Å, 2 O at 2.16–2.20 Å
V ×1 at 0.2458 0.0275 0.6426; neighbours 2 O at 1.66–2.08 Å, 4 F at 1.88–1.98 Å
V ×1 at 0.7140 0.9649 0.3419; neighbours 2 O at 1.67–2.20 Å, 4 F at 1.82–2.00 Å
O ×1 at 0.1045 0.1991 0.5087; neighbours 2 V at 1.66–2.20 Å, 2 Li at 2.16–2.35 Å
O ×1 at 0.4191 0.7859 0.2902; neighbours 2 V at 1.67–2.08 Å, 2 Li at 2.15–2.20 Å
F ×1 at 0.8740 0.7796 0.0323; neighbours 1 Li at 1.80 Å, 1 V at 1.82 Å
F ×1 at 0.6344 0.2342 0.2603; neighbours 1 V at 1.83 Å, 1 Li at 1.84 Å
F ×1 at 0.6003 0.1996 0.7099; neighbours 2 V at 1.91–2.00 Å
F ×1 at 0.9078 0.7866 0.5074; neighbours 2 V at 1.95–1.98 Å
F ×1 at 0.1737 0.2695 0.9965; neighbours 1 V at 1.88 Å, 2 Li at 1.90–2.02 Å
F ×1 at 0.3268 0.7353 0.7176; neighbours 2 Li at 1.88–2.00 Å, 1 V at 1.93 Å
Volume 70.0 Å³ per formula unit, formation energy -17.26 eV per formula unit